Relaxed crystal structure (calculated, ±0.05 eV per atom)

### Nd6Fe13Au
Space group I4/mcm (No. 140), 80 atoms in the conventional cell
Cell: a = 8.031 Å, c = 22.441 Å
Nd ×16 at 0.6631 0.1631 0.3095; neighbours 4 Fe at 2.91–3.27 Å, 2 Au at 3.29 Å, 10 Nd at 3.32–4.25 Å
Nd ×8 at 0.5000 0.5000 0.1109; neighbours 12 Fe at 3.05–3.24 Å, 1 Au at 3.12 Å, 5 Nd at 3.50–4.98 Å
Fe ×16 at 0.6779 0.1779 0.4387; neighbours 9 Fe at 2.44–2.75 Å, 3 Nd at 2.91–3.16 Å
Fe ×16 at 0.7080 0.5667 0.0000; neighbours 11 Fe at 2.41–3.51 Å, 2 Nd at 3.05 Å
Fe ×16 at 0.8850 0.3850 0.4020; neighbours 7 Fe at 2.49–2.65 Å, 5 Nd at 3.07–3.27 Å
Fe ×4 at 0.0000 0.5000 0.0000; neighbours 12 Fe at 2.41–2.56 Å
Au ×4 at 0.0000 0.0000 0.2500; neighbours 10 Nd at 3.12–3.29 Å
Volume 361.8 Å³ per formula unit, formation energy -1.37 eV per formula unit
Same arrangement of atoms: Nd6Fe13Sn, Nd6Fe13Pb, Pr6Fe13Cd, Nd6Fe13Bi